## Relaxed crystal structures (calculated, ±3 kJ/mol per atom)

### SnS
Space group Pnma (No. 62), 8 atoms in the conventional cell
Cell: a = 11.121 Å, b = 3.945 Å, c = 4.355 Å
Sn ×4 at 0.1192 0.2500 0.3782
S ×4 at 0.8517 0.2500 0.0185
Volume 47.8 Å³ per formula unit, formation energy −102 kJ/mol

---

### SnS
Space group Cmc2_1 (No. 36), 8 atoms in the conventional cell
Cell: a = 3.951 Å, b = 11.334 Å, c = 4.290 Å
Sn ×4 at 0.5000 0.6214 0.2973
S ×4 at 0.5000 0.8475 0.2027
Volume 48.0 Å³ per formula unit, formation energy −101 kJ/mol